## Mixtures of solids and their lowest-energy products at 0 K (calculated, machine-learned potential)

LuCl3 + SbCl3: no products of lower energy found
Lu2O3 + Re: no products of lower energy found


CoO + Cd ⟶ Co + CdO   -6 ± 1.4 kcal/mol
Cr2O3 + 10 Ga ⟶ 2 CrGa4 + Ga2O3   -26 ± 7 kcal/mol
ThSe2 + Nd2Se3: no products of lower energy found


AsCl5 + HCl: no products of lower energy found
Li2O + Eu: no products of lower energy found
WTe2 + Sc2Te3: no products of lower energy found
BaF2 + WF6: no products of lower energy found
Cs2S + ZrS2: no products of lower energy found
NaI + Pm: no products of lower energy found
MoCl6 + 2 Dy -> Mo + 2 DyCl3   -15.58 ± 0.18 eV
25 ScI3 + 25 Tm -> 13 Sc + Sc12I25 + 25 TmI2   -38.53 ± 0.8 eV


NiTe + MgTe: no products of lower energy found
LuF3 + Ni: no products of lower energy found
CeS2 + CaS: no products of lower energy found
5 TcO2 + 4 Nb → 5 Tc + 2 Nb2O5   -16.54 ± 0.4 eV
Ga2S3 + Gd2S3: no products of lower energy found
ThF4 + InF3: no products of lower energy found
PtTe2 + 4 Rb → Pt + 2 Rb2Te   -5.86 ± 0.3 eV
CoI2 + 2 Rb → Co + 2 RbI   -6.01 ± 0.1 eV


Hg2Br2 + 2 EuBr3 ⟶ 2 EuBr2 + 2 HgBr2   −16 ± 2 kcal/mol
3 PbS2 + GeS ⟶ 2 S + 2 PbS + PbGeS3   −25 ± 9 kcal/mol
3 GeF4 + 4 Tb ⟶ 3 Ge + 4 TbF3   −737 ± 9 kcal/mol
CdSe + Cr: no products of lower energy found


7 Pr2O3 + 9 UO3 ⟶ 2 Pr7O12 + 3 U3O8   -1.88 ± 0.7 eV
TbCl3 + Hf: no products of lower energy found
K2S + Ir2S3: no products of lower energy found